## Crystal structures (computed, machine-learned potential, ±1.2 kcal/mol per atom)

### Mo2Cu3Ga8
Space group I-43d (No. 220), 104 atoms in the conventional cell
Cell: a = 11.872 Å
Ga ×48 at 0.3712 0.3659 0.6297; neighbours 3 Cu at 2.56–2.66 Å, 2 Mo at 2.59 Å, 5 Ga at 2.72–3.03 Å
Ga ×16 at 0.1425 0.3575 0.6425; neighbours 2 Mo at 2.55–2.59 Å, 3 Cu at 2.62 Å, 3 Ga at 2.72 Å
Cu ×24 at 0.2623 0.0000 0.7500; neighbours 8 Ga at 2.56–2.66 Å, 2 Mo at 2.76 Å, 1 Cu at 3.26 Å
Mo ×16 at 0.5183 0.0183 0.4817; neighbours 8 Ga at 2.55–2.60 Å, 3 Cu at 2.76 Å
Volume 209.2 Å³ per formula unit, formation energy -70 kcal/mol

---

### La2AuO4
Space group I4/mmm (No. 139), 14 atoms in the conventional cell
Cell: a = 4.157 Å, c = 12.300 Å
La ×4 at 0.0000 0.0000 0.8482; neighbours 8 O at 2.40–2.79 Å
Au ×2 at 0.5000 0.5000 0.0000; neighbours 4 O at 2.08 Å
O ×4 at 0.0000 0.5000 0.7500; neighbours 4 La at 2.40 Å
O ×4 at 0.5000 0.0000 0.5000; neighbours 2 Au at 2.08 Å, 4 La at 2.79 Å
Volume 106.3 Å³ per formula unit, formation energy -430 kcal/mol